Crystal structures (calculated, ±0.03 eV/atom)

### KEuHf4O12
Space group Cm (No. 8), 36 atoms in the conventional cell
Cell: a = 7.956 Å, b = 8.316 Å, c = 8.054 Å, β = 92.68 °
K ×2 at 0.0059 0.0000 0.5175
Eu ×2 at 0.4995 0.0000 0.9857
Hf ×4 at 0.7608 0.2321 0.7468
Hf ×4 at 0.7413 0.2366 0.2514
O ×4 at 0.5130 0.2389 0.7952
O ×4 at 0.4863 0.7815 0.1927
O ×2 at 0.2677 0.0000 0.7433
O ×2 at 0.7489 0.0000 0.8070
O ×2 at 0.7412 0.0000 0.1945
O ×2 at 0.2063 0.0000 0.2776
O ×4 at 0.2628 0.8178 0.0024
O ×4 at 0.7587 0.2359 0.4988
Volume 266.1 Å³ per formula unit, formation energy −2.835 eV/atom

### KEuHfSnO6
Space group F-43m (No. 216), 40 atoms in the conventional cell
Cell: a = 8.084 Å
K ×4 at 0.0000 0.0000 0.0000
Eu ×4 at 0.5000 0.5000 0.5000
Hf ×4 at 0.7500 0.2500 0.2500
Sn ×4 at 0.7500 0.7500 0.2500
O ×24 at 0.5016 0.7500 0.2500
Volume 132.1 Å³ per formula unit, formation energy −2.763 eV/atom

### KEuHfZrO6
Space group F-43m (No. 216), 40 atoms in the conventional cell
Cell: a = 8.189 Å
K ×4 at 0.0000 0.5000 0.5000
Eu ×4 at 0.0000 0.0000 0.5000
Hf ×4 at 0.7500 0.2500 0.2500
Zr ×4 at 0.7500 0.2500 0.7500
O ×24 at 0.9994 0.2500 0.2500
Volume 137.3 Å³ per formula unit, formation energy −3.258 eV/atom

Crystal structures (±3 kJ/mol per atom)

### SrEuMnHfO6
Space group F-43m (No. 216), 40 atoms in the conventional cell
Cell: a = 7.865 Å
Sr ×4 at 0.5000 0.0000 0.0000; neighbours 12 O at 2.78 Å
Eu ×4 at 0.5000 0.0000 0.5000; neighbours 12 O at 2.78 Å
Hf ×4 at 0.7500 0.7500 0.2500; neighbours 6 O at 2.04 Å
Mn ×4 at 0.7500 0.2500 0.2500; neighbours 6 O at 1.89 Å
O ×24 at 0.5098 0.2500 0.2500; neighbours 1 Mn at 1.89 Å, 1 Hf at 2.04 Å, 2 Sr at 2.78 Å, 2 Eu at 2.78 Å
Volume 121.6 Å³ per formula unit, formation energy -3031 kJ/mol

### NaEuHfNbO6
Space group F-43m (No. 216), 40 atoms in the conventional cell
Cell: a = 8.047 Å
Na ×4 at 0.2500 0.2500 0.2500; neighbours 12 O at 2.85 Å
Eu ×4 at 0.7500 0.2500 0.2500; neighbours 12 O at 2.85 Å
Hf ×4 at 0.0000 0.0000 0.5000; neighbours 6 O at 2.05 Å
Nb ×4 at 0.0000 0.5000 0.5000; neighbours 6 O at 1.97 Å
O ×24 at 0.7553 0.5000 0.5000; neighbours 1 Nb at 1.97 Å, 1 Hf at 2.05 Å, 2 Eu at 2.85 Å, 2 Na at 2.85 Å
Volume 130.3 Å³ per formula unit, formation energy -3083 kJ/mol

### NaEuHf2O6
Space group Cm (No. 8), 20 atoms in the conventional cell
Cell: a = 8.004 Å, b = 7.944 Å, c = 5.640 Å, β = 134.23 °
Na ×2 at 0.0104 0.5000 0.0215; neighbours 6 O at 2.37–2.88 Å
Eu ×2 at 0.5219 0.5000 0.9944; neighbours 6 O at 2.27–2.59 Å
Hf ×4 at 0.0021 0.7475 0.4989; neighbours 6 O at 2.05–2.12 Å
O ×2 at 0.9555 0.5000 0.5504; neighbours 2 Hf at 2.06 Å, 1 Na at 2.37 Å, 1 Eu at 2.59 Å
O ×2 at 0.4960 0.5000 0.3713; neighbours 2 Hf at 2.12 Å, 1 Eu at 2.27 Å, 1 Na at 2.88 Å
O ×4 at 0.7405 0.3039 0.9983; neighbours 2 Hf at 2.07 Å, 1 Eu at 2.33 Å, 1 Na at 2.59 Å
O ×4 at 0.2660 0.3168 0.5335; neighbours 2 Hf at 2.05–2.10 Å, 1 Eu at 2.38 Å, 1 Na at 2.53 Å
Volume 128.5 Å³ per formula unit, formation energy -3335 kJ/mol